Crystal structures (calculated, ±1.2 kcal/mol per atom)

### KCrSnS4
Space group Pm (No. 6), 7 atoms in the conventional cell
Cell: a = 6.156 Å, b = 3.625 Å, c = 7.773 Å, β = 106.01 °
K ×1 at 0.6449 0.5000 0.5046; neighbours 6 S at 3.13–3.21 Å
Cr ×1 at 0.5040 0.5000 0.9972; neighbours 6 S at 2.42–2.44 Å
Sn ×1 at 0.0037 0.0000 0.0019; neighbours 6 S at 2.51–2.55 Å
S ×1 at 0.4133 0.0000 0.1759; neighbours 2 Cr at 2.44 Å, 1 Sn at 2.51 Å, 2 K at 3.14 Å
S ×1 at 0.8892 0.5000 0.1887; neighbours 1 Cr at 2.43 Å, 2 Sn at 2.54 Å, 1 K at 3.21 Å
S ×1 at 0.5953 0.0000 0.8202; neighbours 2 Cr at 2.43 Å, 1 Sn at 2.52 Å, 2 K at 3.13 Å
S ×1 at 0.1165 0.5000 0.8124; neighbours 1 Cr at 2.42 Å, 2 Sn at 2.55 Å, 1 K at 3.21 Å
Volume 166.8 Å³ per formula unit, formation energy -155 kcal/mol

### KCr5Se8
Space group C2/m (No. 12), 28 atoms in the conventional cell
Cell: a = 18.701 Å, b = 3.632 Å, c = 8.962 Å, β = 104.98 °
K ×2 at 0.5000 0.0000 0.5000; neighbours 10 Se at 3.43–3.69 Å
Cr ×2 at 0.5000 0.5000 0.0000; neighbours 6 Se at 2.49–2.52 Å
Cr ×4 at 0.3419 0.0000 0.0208; neighbours 6 Se at 2.48–2.62 Å
Cr ×4 at 0.2955 0.0000 0.6663; neighbours 6 Se at 2.48–2.60 Å
Se ×4 at 0.0746 0.5000 0.1572; neighbours 4 Cr at 2.49–2.53 Å, 1 K at 3.69 Å
Se ×4 at 0.0849 0.0000 0.8221; neighbours 3 Cr at 2.48–2.52 Å, 2 K at 3.43 Å
Se ×4 at 0.1690 0.0000 0.4909; neighbours 3 Cr at 2.48 Å, 2 K at 3.66 Å
Se ×4 at 0.2391 0.0000 0.1572; neighbours 5 Cr at 2.53–2.62 Å
Volume 294.0 Å³ per formula unit, formation energy -273 kcal/mol

### KCr5Te8
Space group C2/m (No. 12), 28 atoms in the conventional cell
Cell: a = 20.252 Å, b = 3.937 Å, c = 9.534 Å, β = 104.83 °
K ×2 at 0.0000 0.5000 0.0000; neighbours 10 Te at 3.68–3.97 Å, 2 K at 3.94 Å
Cr ×2 at 0.0000 0.0000 0.5000; neighbours 6 Te at 2.70–2.72 Å
Cr ×4 at 0.6583 0.0000 0.4829; neighbours 6 Te at 2.70–2.82 Å, 1 Cr at 3.21 Å
Cr ×4 at 0.7043 0.0000 0.8306; neighbours 6 Te at 2.69–2.78 Å, 1 Cr at 3.21 Å
Te ×4 at 0.9270 0.5000 0.3381; neighbours 4 Cr at 2.70–2.73 Å, 1 K at 3.88 Å
Te ×4 at 0.9147 0.0000 0.6788; neighbours 3 Cr at 2.70–2.72 Å, 2 K at 3.68 Å
Te ×4 at 0.8310 0.0000 0.0075; neighbours 3 Cr at 2.69–2.71 Å, 2 K at 3.97 Å
Te ×4 at 0.7602 0.0000 0.3427; neighbours 5 Cr at 2.73–2.82 Å
Volume 367.4 Å³ per formula unit, formation energy -152 kcal/mol

### LiLa2CrTiO6
Space group P1 (No. 1), 11 atoms in the conventional cell
Cell: a = 5.442 Å, b = 5.766 Å, c = 5.882 Å, α = 64.08 °, β = 89.45 °, γ = 64.12 °
Li ×1 at 0.0913 0.8669 0.4135; neighbours 3 O at 1.79–1.88 Å
La ×1 at 0.3261 0.3768 0.8950; neighbours 7 O at 2.36–3.30 Å
La ×1 at 0.7533 0.4691 0.3341; neighbours 7 O at 2.37–3.31 Å
Ti ×1 at 0.9944 0.9974 0.9509; neighbours 6 O at 1.95–2.27 Å
Cr ×1 at 0.5066 0.9816 0.5019; neighbours 4 O at 1.99–2.11 Å
O ×1 at 0.6407 0.1218 0.7035; neighbours 1 Cr at 1.99 Å, 1 Ti at 2.07 Å, 2 La at 2.36–2.52 Å
O ×1 at 0.8956 0.4208 0.7461; neighbours 1 Ti at 2.00 Å, 3 La at 2.38–3.30 Å
O ×1 at 0.2190 0.8941 0.6925; neighbours 1 Li at 1.88 Å, 1 Cr at 2.03 Å, 1 Ti at 2.07 Å, 2 La at 2.46–2.92 Å
O ×1 at 0.1118 0.5840 0.1844; neighbours 1 Ti at 1.95 Å, 3 La at 2.37–3.31 Å
O ×1 at 0.7374 0.1126 0.2289; neighbours 1 Li at 1.79 Å, 1 Cr at 2.11 Å, 1 Ti at 2.27 Å, 2 La at 2.38–2.42 Å
O ×1 at 0.3429 0.9248 0.2183; neighbours 1 Li at 1.83 Å, 1 Cr at 2.11 Å, 1 Ti at 2.24 Å, 2 La at 2.39–2.42 Å
Volume 145.6 Å³ per formula unit, formation energy -732 kcal/mol

### LiLa2CrTi2O9
Space group P2_1 (No. 4), 60 atoms in the conventional cell
Cell: a = 5.416 Å, b = 5.478 Å, c = 23.089 Å, β = 90.03 °
Li ×2 at 0.2119 0.1124 0.9992; neighbours 4 O at 2.06–2.18 Å
Li ×2 at 0.2445 0.0974 0.6675; neighbours 4 O at 2.14–2.29 Å
La ×2 at 0.2573 0.9732 0.3328; neighbours 12 O at 2.42–3.13 Å
La ×2 at 0.7563 0.5238 0.1673; neighbours 12 O at 2.40–3.28 Å
La ×2 at 0.7553 0.5171 0.4973; neighbours 12 O at 2.41–3.23 Å
La ×2 at 0.7557 0.5207 0.8357; neighbours 12 O at 2.41–3.21 Å
Ti ×2 at 0.2567 0.5166 0.9232; neighbours 6 O at 1.84–2.13 Å
Ti ×2 at 0.2572 0.5163 0.0772; neighbours 6 O at 1.83–2.15 Å
Ti ×2 at 0.2508 0.4885 0.4113; neighbours 6 O at 1.86–2.07 Å
Ti ×2 at 0.2510 0.5037 0.7474; neighbours 6 O at 1.87–2.06 Å
Cr ×2 at 0.2499 0.4940 0.2502; neighbours 6 O at 1.97–2.00 Å
Cr ×2 at 0.2492 0.4961 0.5840; neighbours 6 O at 1.96–2.00 Å
O ×2 at 0.1545 0.4834 0.0000; neighbours 2 Ti at 1.87 Å, 2 Li at 2.06–2.11 Å
O ×2 at 0.1660 0.5004 0.3332; neighbours 1 Ti at 1.86 Å, 1 Cr at 1.97 Å, 1 Li at 2.29 Å, 2 La at 2.64–2.93 Å
O ×2 at 0.1884 0.4898 0.6679; neighbours 1 Ti at 1.87 Å, 1 Cr at 1.96 Å, 1 Li at 2.17 Å, 2 La at 2.42–3.00 Å
O ×2 at 0.4586 0.1951 0.9280; neighbours 2 Ti at 1.83–2.08 Å, 1 Li at 2.17 Å, 2 La at 2.66–3.21 Å
O ×2 at 0.4554 0.1940 0.0718; neighbours 2 Ti at 1.84–2.07 Å, 1 Li at 2.18 Å, 2 La at 2.60–3.28 Å
O ×2 at 0.4668 0.2063 0.2566; neighbours 1 Ti at 1.89 Å, 1 Cr at 1.97 Å, 3 La at 2.45–3.12 Å
O ×2 at 0.4612 0.2070 0.4085; neighbours 1 Ti at 1.92 Å, 1 Cr at 1.96 Å, 3 La at 2.43–3.10 Å
O ×2 at 0.4730 0.2105 0.5970; neighbours 1 Ti at 1.94 Å, 1 Cr at 2.00 Å, 1 Li at 2.14 Å, 3 La at 2.61–3.23 Å
O ×2 at 0.4702 0.2172 0.7379; neighbours 1 Cr at 1.97 Å, 1 Ti at 1.98 Å, 1 Li at 2.14 Å, 3 La at 2.61–3.20 Å
O ×2 at 0.6880 0.9794 0.1649; neighbours 2 Ti at 2.06 Å, 4 La at 2.41–3.02 Å
O ×2 at 0.6858 0.9865 0.8352; neighbours 1 Cr at 2.00 Å, 1 Ti at 2.05 Å, 4 La at 2.40–3.03 Å
O ×2 at 0.6881 0.9872 0.5003; neighbours 1 Cr at 1.98 Å, 1 Ti at 2.07 Å, 4 La at 2.41–3.02 Å
O ×2 at 0.9693 0.2604 0.0973; neighbours 2 Ti at 1.87–2.15 Å, 2 La at 2.45–2.52 Å
O ×2 at 0.9717 0.2737 0.7625; neighbours 1 Cr at 1.97 Å, 1 Ti at 2.00 Å, 3 La at 2.46–2.75 Å
O ×2 at 0.9842 0.2614 0.4306; neighbours 1 Cr at 1.96 Å, 1 Ti at 1.96 Å, 3 La at 2.42–3.13 Å
O ×2 at 0.9674 0.2706 0.5719; neighbours 1 Cr at 1.98 Å, 1 Ti at 1.98 Å, 3 La at 2.47–2.75 Å
O ×2 at 0.9793 0.2589 0.2354; neighbours 1 Ti at 1.92 Å, 1 Cr at 1.98 Å, 3 La at 2.46–3.13 Å
O ×2 at 0.9749 0.2584 0.9034; neighbours 2 Ti at 1.88–2.13 Å, 2 La at 2.43–2.54 Å
Volume 171.2 Å³ per formula unit, formation energy -1133 kcal/mol

### LiLa3CrTi3O12
Space group P1 (No. 1), 20 atoms in the conventional cell
Cell: a = 5.451 Å, b = 5.472 Å, c = 7.800 Å, α = 90.03 °, β = 90.12 °, γ = 90.38 °
Li ×1 at 0.0040 0.0859 0.2557; neighbours 4 O at 2.10–2.32 Å
La ×1 at 0.5065 0.4738 0.2553; neighbours 12 O at 2.44–3.28 Å
La ×1 at 0.4973 0.5205 0.7486; neighbours 12 O at 2.43–3.26 Å
La ×1 at 0.0059 0.0235 0.7426; neighbours 12 O at 2.39–3.26 Å
Ti ×1 at 0.0014 0.5015 0.0043; neighbours 6 O at 1.95–2.05 Å
Ti ×1 at 0.9999 0.5037 0.4906; neighbours 6 O at 1.87–2.03 Å
Ti ×1 at 0.5008 0.9944 0.0142; neighbours 6 O at 1.88–2.10 Å
Cr ×1 at 0.5009 0.9956 0.4957; neighbours 6 O at 1.97–2.01 Å
O ×1 at 0.0589 0.5067 0.2541; neighbours 2 Ti at 1.87–1.97 Å, 1 Li at 2.32 Å, 2 La at 2.45–3.02 Å
O ×1 at 0.7841 0.2075 0.0421; neighbours 2 Ti at 1.94–2.01 Å, 1 Li at 2.16 Å, 3 La at 2.69–3.26 Å
O ×1 at 0.7838 0.2166 0.4560; neighbours 1 Ti at 1.98 Å, 1 Cr at 1.98 Å, 1 Li at 2.10 Å, 3 La at 2.60–3.23 Å
O ×1 at 0.6975 0.7035 0.0217; neighbours 2 Ti at 1.93–2.00 Å, 3 La at 2.45–3.26 Å
O ×1 at 0.7137 0.7066 0.4814; neighbours 1 Ti at 1.92 Å, 1 Cr at 1.97 Å, 3 La at 2.44–3.10 Å
O ×1 at 0.4171 0.9974 0.2477; neighbours 1 Ti at 1.88 Å, 1 Cr at 1.99 Å, 1 Li at 2.31 Å, 2 La at 2.65–2.91 Å
O ×1 at 0.5672 0.0022 0.7494; neighbours 1 Cr at 2.01 Å, 1 Ti at 2.10 Å, 4 La at 2.39–3.06 Å
O ×1 at 0.2812 0.2765 0.5302; neighbours 1 Cr at 1.97 Å, 1 Ti at 2.00 Å, 3 La at 2.46–2.70 Å
O ×1 at 0.2894 0.2754 0.9702; neighbours 2 Ti at 1.96–2.02 Å, 3 La at 2.46–2.74 Å
O ×1 at 0.2283 0.7637 0.5444; neighbours 1 Ti at 1.93 Å, 1 Cr at 1.99 Å, 3 La at 2.43–3.15 Å
O ×1 at 0.2224 0.7716 0.9496; neighbours 2 Ti at 1.95–2.00 Å, 3 La at 2.43–3.28 Å
O ×1 at 0.9396 0.4735 0.7462; neighbours 2 Ti at 2.03–2.05 Å, 4 La at 2.43–3.05 Å
Volume 232.7 Å³ per formula unit, formation energy -1539 kcal/mol

### Mg14LaCr
Space group P-6m2 (No. 187), 16 atoms in the conventional cell
Cell: a = 6.509 Å, c = 10.287 Å
La ×1 at 0.6667 0.3333 0.0000; neighbours 12 Mg at 3.26–3.29 Å
Mg ×3 at 0.6834 0.8417 0.0000; neighbours 10 Mg at 3.09–3.42 Å, 2 La at 3.26 Å
Mg ×3 at 0.6609 0.8304 0.5000; neighbours 10 Mg at 3.09–3.31 Å, 2 Cr at 3.25 Å
Mg ×6 at 0.8320 0.1680 0.2631; neighbours 1 Cr at 3.07 Å, 10 Mg at 3.09–3.28 Å, 1 La at 3.29 Å
Mg ×2 at 0.3333 0.6667 0.2367; neighbours 12 Mg at 3.13–3.28 Å
Cr ×1 at 0.6667 0.3333 0.5000; neighbours 12 Mg at 3.07–3.25 Å
Volume 377.4 Å³ per formula unit, formation energy 30 kcal/mol
Same arrangement of atoms: SrMg14Y, BaMg14Sn, KMg14Co, BaMg14Cu

### MgLaMnCrO6
Space group Pc (No. 7), 20 atoms in the conventional cell
Cell: a = 5.243 Å, b = 5.368 Å, c = 9.105 Å, β = 124.90 °
La ×2 at 0.7433 0.2220 0.7497; neighbours 12 O at 2.32–3.10 Å
Mg ×2 at 0.2771 0.6935 0.7490; neighbours 6 O at 2.15–2.24 Å
Mn ×2 at 0.5010 0.2515 0.0009; neighbours 6 O at 1.88–1.94 Å
Cr ×2 at 0.9996 0.2484 0.4982; neighbours 6 O at 1.95–2.01 Å
O ×2 at 0.1844 0.7093 0.2550; neighbours 1 Mn at 1.89 Å, 1 Cr at 1.97 Å, 1 Mg at 2.22 Å, 2 La at 2.32–2.98 Å
O ×2 at 0.7093 0.4845 0.9504; neighbours 1 Mn at 1.88 Å, 1 Cr at 1.95 Å, 1 Mg at 2.24 Å, 2 La at 2.39–3.06 Å
O ×2 at 0.3209 0.4907 0.5529; neighbours 1 Mn at 1.88 Å, 1 Cr at 1.95 Å, 1 Mg at 2.21 Å, 2 La at 2.38–3.10 Å
O ×2 at 0.6362 0.9579 0.9442; neighbours 1 Mn at 1.92 Å, 1 Cr at 2.01 Å, 1 Mg at 2.21 Å, 2 La at 2.57–2.68 Å
O ×2 at 0.2593 0.9484 0.5554; neighbours 1 Mn at 1.93 Å, 1 Cr at 1.98 Å, 1 Mg at 2.19 Å, 2 La at 2.57–2.70 Å
O ×2 at 0.8689 0.2365 0.2444; neighbours 1 Mn at 1.94 Å, 1 Cr at 2.00 Å, 1 Mg at 2.15 Å, 2 La at 2.55–2.99 Å
Volume 105.1 Å³ per formula unit, formation energy -623 kcal/mol

---

Crystal structure (±0.7 kcal/mol per atom)

MgLaCrMoO6
Space group Pc (No. 7), 20 atoms in the conventional cell
Cell: a = 5.322 Å, b = 5.455 Å, c = 9.377 Å, β = 124.23 °
La ×2 at 0.2464 0.7098 0.2499
Mg ×2 at 0.7720 0.1960 0.2521
Cr ×2 at 0.0010 0.2485 0.0003
Mo ×2 at 0.5017 0.7531 0.9996
O ×2 at 0.6756 0.1910 0.7562
O ×2 at 0.8331 0.9738 0.0548
O ×2 at 0.2238 0.9713 0.4461
O ×2 at 0.7455 0.4434 0.0584
O ×2 at 0.1242 0.4459 0.4385
O ×2 at 0.3767 0.7241 0.7440
Volume 112.5 Å³ per formula unit, formation energy -615 kcal/mol